Crystal structures (computed, from a machine-learned potential, ±3 kJ/mol per atom)

### K3NdB2O6
Space group Pnma (No. 62), 48 atoms in the conventional cell
Cell: a = 8.989 Å, b = 7.149 Å, c = 11.117 Å
K ×4 at 0.9392 0.7500 0.8669; neighbours 6 O at 2.68–3.05 Å
K ×8 at 0.6979 0.0031 0.0971; neighbours 8 O at 2.60–3.12 Å
Nd ×4 at 0.8722 0.7500 0.3313; neighbours 7 O at 2.35–2.46 Å
B ×4 at 0.5594 0.7500 0.3770; neighbours 3 O at 1.37–1.41 Å
B ×4 at 0.5912 0.7500 0.8826; neighbours 3 O at 1.39 Å
O ×8 at 0.6308 0.5821 0.8292; neighbours 1 B at 1.39 Å, 1 Nd at 2.37 Å, 5 K at 3.03–3.12 Å
O ×4 at 0.5096 0.7500 0.9884; neighbours 1 B at 1.39 Å, 1 Nd at 2.35 Å, 4 K at 2.74–2.76 Å
O ×4 at 0.6180 0.7500 0.2597; neighbours 1 B at 1.41 Å, 2 Nd at 2.42 Å, 2 K at 2.66 Å
O ×4 at 0.6588 0.7500 0.4699; neighbours 1 B at 1.37 Å, 1 Nd at 2.46 Å, 3 K at 2.60–2.68 Å
O ×4 at 0.9081 0.7500 0.1117; neighbours 1 B at 1.37 Å, 1 Nd at 2.46 Å, 3 K at 2.62–2.73 Å
Volume 178.6 Å³ per formula unit, formation energy -3186 kJ/mol

### K2B4O7
Space group P-1 (No. 2), 52 atoms in the conventional cell
Cell: a = 6.459 Å, b = 9.532 Å, c = 10.345 Å, α = 89.41 °, β = 77.28 °, γ = 78.75 °
K ×2 at 0.7441 0.0048 0.4056; neighbours 10 O at 2.70–3.38 Å
K ×2 at 0.2079 0.3720 0.4972; neighbours 9 O at 2.63–3.32 Å
K ×2 at 0.6626 0.5207 0.1252; neighbours 10 O at 2.65–3.52 Å
K ×2 at 0.6257 0.1261 0.0416; neighbours 10 O at 2.62–3.53 Å
B ×2 at 0.6645 0.3020 0.5468; neighbours 3 O at 1.36–1.38 Å
B ×2 at 0.1305 0.1896 0.8419; neighbours 3 O at 1.36 Å
B ×2 at 0.1232 0.4444 0.1869; neighbours 3 O at 1.36 Å
B ×2 at 0.1880 0.0894 0.2711; neighbours 3 O at 1.36–1.38 Å
B ×2 at 0.5473 0.1530 0.7313; neighbours 4 O at 1.43–1.49 Å
B ×2 at 0.8805 0.2996 0.3151; neighbours 4 O at 1.44–1.50 Å
B ×2 at 0.0537 0.2217 0.0940; neighbours 4 O at 1.44–1.50 Å
B ×2 at 0.8118 0.3130 0.7489; neighbours 4 O at 1.43–1.49 Å
O ×2 at 0.8478 0.2555 0.1902; neighbours 2 B at 1.44–1.46 Å, 3 K at 2.72–3.31 Å
O ×2 at 0.0404 0.1856 0.3614; neighbours 2 B at 1.38–1.50 Å, 3 K at 2.78–3.38 Å
O ×2 at 0.3243 0.6766 0.5861; neighbours 2 B at 1.38–1.46 Å, 4 K at 2.90–3.52 Å
O ×2 at 0.0295 0.5662 0.6995; neighbours 2 B at 1.37–1.50 Å, 3 K at 2.71–2.97 Å
O ×2 at 0.3229 0.9890 0.3244; neighbours 2 B at 1.36–1.49 Å, 3 K at 2.73–3.53 Å
O ×2 at 0.6539 0.8728 0.1823; neighbours 2 B at 1.37–1.47 Å, 4 K at 2.80–3.40 Å
O ×2 at 0.3491 0.7679 0.1944; neighbours 2 B at 1.43 Å, 2 K at 2.62–2.77 Å
O ×2 at 0.2317 0.5544 0.1673; neighbours 2 B at 1.36–1.48 Å, 2 K at 2.68–3.01 Å
O ×2 at 0.4910 0.7710 0.3905; neighbours 2 B at 1.37–1.49 Å, 4 K at 2.63–3.49 Å
O ×2 at 0.2029 0.6466 0.3889; neighbours 2 B at 1.36–1.49 Å, 2 K at 2.70–2.83 Å
O ×2 at 0.9619 0.7647 0.2622; neighbours 2 B at 1.37–1.48 Å, 2 K at 2.70–2.90 Å
O ×2 at 0.1695 0.3442 0.0853; neighbours 2 B at 1.37–1.50 Å, 3 K at 2.65–3.32 Å
O ×2 at 0.1972 0.0968 0.1382; neighbours 2 B at 1.36–1.49 Å, 2 K at 2.73–2.80 Å
O ×2 at 0.0075 0.1962 0.9673; neighbours 2 B at 1.36–1.44 Å, 2 K at 2.63–3.48 Å
Volume 152.3 Å³ per formula unit, formation energy -3374 kJ/mol

### KB5O8
Space group Pbca (No. 61), 112 atoms in the conventional cell
Cell: a = 7.331 Å, b = 11.620 Å, c = 14.695 Å
K ×8 at 0.5741 0.2930 0.8809; neighbours 12 O at 2.89–3.49 Å
B ×8 at 0.0563 0.2776 0.8747; neighbours 4 O at 1.46–1.47 Å
B ×8 at 0.9173 0.0901 0.9168; neighbours 3 O at 1.34–1.39 Å
B ×8 at 0.9727 0.4797 0.8488; neighbours 3 O at 1.34–1.38 Å
B ×8 at 0.1998 0.4383 0.9580; neighbours 3 O at 1.34–1.38 Å
B ×8 at 0.0919 0.1040 0.7832; neighbours 3 O at 1.34–1.39 Å
O ×8 at 0.8111 0.0217 0.9729; neighbours 2 B at 1.38 Å, 1 K at 3.10 Å
O ×8 at 0.9363 0.2037 0.9295; neighbours 2 B at 1.34–1.47 Å, 2 K at 2.94–2.96 Å
O ×8 at 0.1432 0.2124 0.8020; neighbours 2 B at 1.34–1.46 Å, 2 K at 2.89–3.49 Å
O ×8 at 0.9439 0.3681 0.8324; neighbours 2 B at 1.34–1.47 Å, 2 K at 2.94–3.39 Å
O ×8 at 0.1942 0.3266 0.9348; neighbours 2 B at 1.34–1.46 Å, 2 K at 2.92–3.17 Å
O ×8 at 0.6207 0.0654 0.8033; neighbours 2 B at 1.36–1.38 Å, 1 K at 2.90 Å
O ×8 at 0.0027 0.0339 0.8454; neighbours 2 B at 1.39 Å, 1 K at 2.90 Å
O ×8 at 0.4042 0.0194 0.9130; neighbours 2 B at 1.38 Å, 1 K at 3.45 Å
Volume 156.5 Å³ per formula unit, formation energy -3667 kJ/mol

### KB3O5
Space group C2/c (No. 15), 72 atoms in the conventional cell
Cell: a = 9.536 Å, b = 8.731 Å, c = 9.040 Å, β = 104.75 °
K ×8 at 0.4229 0.8381 0.5603; neighbours 11 O at 2.62–3.51 Å
B ×8 at 0.7909 0.0013 0.7590; neighbours 4 O at 1.44–1.52 Å
B ×8 at 0.6726 0.2416 0.8170; neighbours 3 O at 1.37 Å
B ×8 at 0.0765 0.9582 0.9365; neighbours 4 O at 1.41–1.54 Å
O ×8 at 0.9190 0.0158 0.8977; neighbours 3 B at 1.51–1.54 Å, 2 K at 3.17–3.42 Å
O ×8 at 0.8315 0.0523 0.6239; neighbours 2 B at 1.41–1.44 Å, 2 K at 2.74 Å
O ×8 at 0.2527 0.8393 0.7534; neighbours 2 B at 1.37–1.47 Å, 3 K at 2.67–3.29 Å
O ×8 at 0.6732 0.0871 0.7933; neighbours 2 B at 1.37–1.45 Å, 3 K at 2.82–3.51 Å
O ×8 at 0.5857 0.2972 0.9050; neighbours 2 B at 1.38–1.44 Å, 1 K at 2.62 Å
Volume 91.0 Å³ per formula unit, formation energy -2356 kJ/mol

### KB5O8
Space group Pbca (No. 61), 112 atoms in the conventional cell
Cell: a = 8.325 Å, b = 8.360 Å, c = 21.496 Å
K ×8 at 0.1059 0.4050 0.6244; neighbours 8 O at 2.74–3.18 Å
B ×8 at 0.0355 0.0076 0.7005; neighbours 3 O at 1.35–1.38 Å
B ×8 at 0.0464 0.2507 0.7665; neighbours 3 O at 1.34–1.39 Å
B ×8 at 0.4751 0.2088 0.5171; neighbours 3 O at 1.34–1.38 Å
B ×8 at 0.2281 0.3131 0.9537; neighbours 3 O at 1.34–1.38 Å
B ×8 at 0.0125 0.3029 0.8759; neighbours 4 O at 1.46 Å
O ×8 at 0.0751 0.1629 0.7136; neighbours 2 B at 1.37 Å, 1 K at 2.80 Å
O ×8 at 0.0384 0.4139 0.7550; neighbours 2 B at 1.38 Å, 1 K at 2.87 Å
O ×8 at 0.1322 0.2425 0.9984; neighbours 2 B at 1.38 Å, 1 K at 2.98 Å
O ×8 at 0.3854 0.3475 0.9679; neighbours 2 B at 1.38 Å, 1 K at 2.75 Å
O ×8 at 0.4276 0.4485 0.6440; neighbours 2 B at 1.35–1.47 Å, 1 K at 2.74 Å
O ×8 at 0.4178 0.2259 0.5751; neighbours 2 B at 1.34–1.46 Å, 2 K at 2.89–3.18 Å
O ×8 at 0.0255 0.1899 0.8235; neighbours 2 B at 1.34–1.47 Å, 1 K at 2.85 Å
O ×8 at 0.1736 0.3472 0.8968; neighbours 2 B at 1.34–1.46 Å
Volume 187.0 Å³ per formula unit, formation energy -3655 kJ/mol

### KB5O8
Space group Pbca (No. 61), 112 atoms in the conventional cell
Cell: a = 7.592 Å, b = 12.486 Å, c = 13.429 Å
K ×8 at 0.4138 0.4050 0.7696; neighbours 9 O at 2.63–3.30 Å
B ×8 at 0.6051 0.5367 0.6057; neighbours 3 O at 1.33–1.46 Å
B ×8 at 0.3738 0.2819 0.0057; neighbours 3 O at 1.34–1.39 Å
B ×8 at 0.7741 0.9532 0.4421; neighbours 4 O at 1.45–1.49 Å
B ×8 at 0.6567 0.3593 0.9480; neighbours 3 O at 1.34–1.39 Å
B ×8 at 0.7753 0.8296 0.2080; neighbours 2 O at 1.23–1.29 Å
O ×8 at 0.8234 0.3545 0.4263; neighbours 2 B at 1.34–1.45 Å
O ×8 at 0.5079 0.2974 0.9388; neighbours 2 B at 1.37 Å, 1 K at 2.74 Å
O ×8 at 0.8085 0.9666 0.5482; neighbours 2 B at 1.34–1.46 Å, 1 K at 3.07 Å
O ×8 at 0.7885 0.0769 0.6885; neighbours 2 B at 1.29–1.46 Å, 2 K at 2.70–3.30 Å
O ×8 at 0.1627 0.2399 0.2777; neighbours 1 B at 1.23 Å, 2 K at 2.63–2.69 Å
O ×8 at 0.9335 0.5533 0.8809; neighbours 2 B at 1.33–1.47 Å, 1 K at 2.75 Å
O ×8 at 0.3004 0.1805 0.0003; neighbours 2 B at 1.39 Å
O ×8 at 0.6645 0.0437 0.4052; neighbours 2 B at 1.34–1.49 Å, 2 K at 2.71–3.08 Å
Volume 159.1 Å³ per formula unit, formation energy -3418 kJ/mol